Lowest-energy products of mixtures of solids, 0 K (computed)

4 MnS + 3 Sm = 4 Mn + Sm3S4
Formation energies (kJ/mol): MnS -218.6; Sm 0.0; Mn 0.0; Sm3S4 -1657.2.
ΔE = 4×(0.0) + 1×(-1657.2) − 4×(-218.6) − 3×(0.0) ≈ -783 ± 40 kJ/mol

PaBr5 + TmBr3: no products of lower energy found

SnI4 + CoI2: no products of lower energy found

EuO + Ac: no products of lower energy found

HfO2 + Tb2O3: no products of lower energy found

CaTe + Cr2Te3: no products of lower energy found


FeS + CuS → CuFeS2
Formation energies (eV): FeS -0.93; CuS -0.56; CuFeS2 -1.88.
ΔE = 1×(-1.88) − 1×(-0.93) − 1×(-0.56) = -0.39 ± 0.09 eV

3 PbI2 + 2 Sc → 3 Pb + 2 ScI3
Formation energies (eV): PbI2 -1.812; Sc 0.000; Pb 0.000; ScI3 -5.196.
ΔE = 3×(0.000) + 2×(-5.196) − 3×(-1.812) − 2×(0.000) ≈ -4.96 ± 0.2 eV

LaCl3 + MgCl2: no products of lower energy found


TlBr3 + Ho -> Tl + HoBr3   -6.05 ± 0.1 eV
TiI4 + GeI4: no products of lower energy found
HfS2 + Ac2S3: no products of lower energy found
2 In2Se3 + Hg -> 2 InSe + HgIn2Se4   -0.04 ± 0.4 eV